Polymorphs of NiNd2O4 (calculated, ±1.1 kcal/mol)

a) P4_2/ncm, 89.7 Å³ per formula unit, relative energy 1.9 kcal/mol; a = 5.475 Å, c = 11.975 Å; origin choice 2
   Nd (0.486, 0.486, 0.863): 9 O at 2.26–3.14 Å
   Ni (0.500, 0.500, 0.500): 6 O at 1.94–2.19 Å
   O (0.750, 0.750, 0.472): 2 Ni at 1.97 Å, 4 Nd at 2.42–2.69 Å
   O (0.551, 0.551, 0.680): 1 Ni at 2.19 Å, 5 Nd at 2.26–3.14 Å
   O (0.250, 0.750, 0.500): 2 Ni at 1.94 Å, 4 Nd at 2.54 Å
b) I4/mmm, 91.0 Å³ per formula unit, relative energy 0.0 kcal/mol; a = 3.877 Å, c = 12.108 Å
   Nd (0.000, 0.000, 0.647): 8 O at 2.30–2.64 Å
   Ni (0.500, 0.500, 0.500): 4 O at 1.94 Å
   O (0.000, 0.500, 0.500): 2 Ni at 1.94 Å, 4 Nd at 2.64 Å
   O (0.000, 0.500, 0.750): 4 Nd at 2.30 Å
c) I4/mmm, 87.9 Å³ per formula unit, relative energy 5.1 kcal/mol; a = 3.807 Å, c = 12.135 Å
   Nd (0.000, 0.000, 0.636): 9 O at 2.25–2.74 Å
   Ni (0.500, 0.500, 0.500): 6 O at 1.90–2.17 Å
   O (0.000, 0.500, 0.000): 2 Ni at 1.90 Å, 4 Nd at 2.52 Å
   O (0.000, 0.000, 0.821): 1 Ni at 2.17 Å, 5 Nd at 2.25–2.74 Å
d) Cmce, 89.5 Å³ per formula unit, relative energy 2.0 kcal/mol; a = 5.334 Å, b = 11.995 Å, c = 5.595 Å
   Nd (0.500, 0.637, 0.483): 9 O at 2.25–3.32 Å
   Ni (0.000, 0.000, 0.000): 6 O at 1.95–2.19 Å
   O (0.750, 0.980, 0.250): 2 Ni at 1.95 Å, 4 Nd at 2.44–2.65 Å
   O (0.500, 0.680, 0.070): 1 Ni at 2.19 Å, 5 Nd at 2.25–3.32 Å

---

Crystal structures (±0.05 eV per atom)

### Nd2Ni7
Space group P6_3/mmc (No. 194), 36 atoms in the conventional cell
Cell: a = 4.972 Å, c = 24.297 Å
Nd ×4 at 0.3333 0.6667 0.4704; neighbours 12 Ni at 2.84–3.17 Å, 10 Nd at 3.21–4.97 Å
Nd ×4 at 0.3333 0.6667 0.3259; neighbours 18 Ni at 2.87–3.27 Å, 8 Nd at 3.51–4.97 Å
Ni ×2 at 0.0000 0.0000 0.5000; neighbours 6 Ni at 2.55 Å, 6 Nd at 2.96 Å
Ni ×6 at 0.8331 0.1669 0.2500; neighbours 8 Ni at 2.45–2.49 Å, 4 Nd at 3.10 Å
Ni ×12 at 0.8335 0.1665 0.4134; neighbours 7 Ni at 2.44–2.55 Å, 5 Nd at 2.84–3.27 Å
Ni ×4 at 0.0000 0.0000 0.3317; neighbours 9 Ni at 2.45–2.87 Å, 3 Nd at 2.87 Å
Ni ×4 at 0.3333 0.6667 0.6676; neighbours 9 Ni at 2.44–2.87 Å, 3 Nd at 2.87 Å
Volume 130.0 Å³ per formula unit, formation energy −3.01 eV per formula unit
Same arrangement of atoms: Ce2Ni7, La2Ni7, Ce2Co7, Pr2Co7

### La2B3Cl
Space group P-6m2 (No. 187), 24 atoms in the conventional cell
Cell: a = 7.773 Å, c = 8.133 Å
La ×6 at 0.5006 0.0013 0.7280; neighbours 8 B at 2.69–3.07 Å, 3 Cl at 3.13–3.16 Å
La ×2 at 0.0000 0.0000 0.7425; neighbours 6 B at 2.72 Å, 3 Cl at 3.10 Å
B ×3 at 0.5249 0.2625 0.5000; neighbours 3 B at 1.65 Å, 4 La at 2.69 Å
B ×3 at 0.2626 0.5253 0.5000; neighbours 3 B at 1.65 Å, 4 La at 2.70 Å
B ×3 at 0.7212 0.8606 0.5000; neighbours 3 B at 1.66–1.87 Å, 6 La at 2.72–3.07 Å
B ×3 at 0.8613 0.1387 0.5000; neighbours 3 B at 1.67–1.87 Å, 6 La at 2.72–3.07 Å
Cl ×3 at 0.3394 0.1697 0.0000; neighbours 6 La at 3.10–3.13 Å
Cl ×1 at 0.3333 0.6667 0.0000; neighbours 6 La at 3.16 Å
Volume 106.4 Å³ per formula unit, formation energy −6.12 eV per formula unit

---

NdNi2G2, G = As, Sb and Bi, space group P4/nmm (No. 129)

compound: NdNi2As2, NdNi2Sb2, NdNi2Bi2
a (Å): 4.174, 4.428, 4.582
c (Å): 9.353, 9.883, 9.997
G–Ni distance (Å): 2.36, 2.48, 2.51
energy of formation (eV per formula unit): -4.78, -3.83, -2.28

---

Crystal structures (±0.03 eV/atom)

### Ba4Cu6NiNd2O15
Space group Amm2 (No. 38), 56 atoms in the conventional cell
Cell: a = 3.885 Å, b = 3.866 Å, c = 50.250 Å
Ba ×2 at 0.5000 0.0000 0.4582; neighbours 10 O at 2.75–2.96 Å
Ba ×2 at 0.5000 0.5000 0.0419; neighbours 10 O at 2.75–2.98 Å
Ba ×2 at 0.5000 0.0000 0.3109; neighbours 10 O at 2.75–2.95 Å
Ba ×2 at 0.5000 0.5000 0.1890; neighbours 10 O at 2.74–2.93 Å
Nd ×2 at 0.5000 0.0000 0.3844; neighbours 8 O at 2.42–2.46 Å
Nd ×2 at 0.5000 0.5000 0.1156; neighbours 8 O at 2.41–2.46 Å
Cu ×2 at 0.0000 0.5000 0.2690; neighbours 4 O at 1.83–1.94 Å
Cu ×2 at 0.0000 0.0000 0.2292; neighbours 4 O at 1.87–1.94 Å
Cu ×2 at 0.0000 0.0000 0.0002; neighbours 4 O at 1.84–1.94 Å
Cu ×2 at 0.0000 0.5000 0.4190; neighbours 5 O at 1.95–2.23 Å
Cu ×2 at 0.0000 0.0000 0.0811; neighbours 5 O at 1.95–2.22 Å
Cu ×2 at 0.0000 0.5000 0.3499; neighbours 5 O at 1.95–2.24 Å
Ni ×2 at 0.0000 0.0000 0.1525; neighbours 5 O at 1.97–1.98 Å
O ×2 at 0.5000 0.5000 0.4135; neighbours 2 Cu at 1.96 Å, 2 Nd at 2.42 Å, 2 Ba at 2.96 Å
O ×2 at 0.5000 0.0000 0.0870; neighbours 2 Cu at 1.96 Å, 2 Nd at 2.41 Å, 2 Ba at 2.98 Å
O ×2 at 0.0000 0.5000 0.4635; neighbours 2 Cu at 1.84–2.23 Å, 4 Ba at 2.75 Å
O ×2 at 0.0000 0.0000 0.0370; neighbours 2 Cu at 1.85–2.22 Å, 4 Ba at 2.75 Å
O ×2 at 0.0000 0.0000 0.2666; neighbours 3 Cu at 1.88–1.94 Å, 2 Ba at 2.95 Å
O ×2 at 0.0000 0.5000 0.2317; neighbours 3 Cu at 1.87–1.94 Å, 2 Ba at 2.89 Å
O ×2 at 0.0000 0.5000 0.3054; neighbours 2 Cu at 1.83–2.24 Å, 4 Ba at 2.75 Å
O ×2 at 0.0000 0.0000 0.1920; neighbours 1 Cu at 1.87 Å, 1 Ni at 1.98 Å, 4 Ba at 2.74 Å
O ×2 at 0.0000 0.0000 0.3549; neighbours 2 Cu at 1.95 Å, 2 Nd at 2.44 Å, 2 Ba at 2.94 Å
O ×2 at 0.0000 0.5000 0.1454; neighbours 2 Ni at 1.97 Å, 2 Nd at 2.45 Å, 2 Ba at 2.93 Å
O ×2 at 0.0000 0.0000 0.4140; neighbours 2 Cu at 1.95 Å, 2 Nd at 2.45 Å, 2 Ba at 2.95 Å
O ×2 at 0.0000 0.5000 0.0864; neighbours 2 Cu at 1.95 Å, 2 Nd at 2.43 Å, 2 Ba at 2.96 Å
O ×2 at 0.5000 0.5000 0.3542; neighbours 2 Cu at 1.95 Å, 2 Nd at 2.46 Å, 2 Ba at 2.91 Å
O ×2 at 0.5000 0.0000 0.1461; neighbours 2 Ni at 1.97 Å, 2 Nd at 2.46 Å, 2 Ba at 2.90 Å
O ×2 at 0.5000 0.0000 0.0002; neighbours 2 Cu at 1.94 Å, 4 Ba at 2.85–2.86 Å
Volume 377.3 Å³ per formula unit, formation energy -2.021 eV/atom

---

### CoSeS
Space group P2_13 (No. 198), 12 atoms in the conventional cell
Cell: a = 5.677 Å
Co ×4 at 0.0085 0.9915 0.4915; neighbours 3 S at 2.33 Å, 3 Se at 2.41 Å
Se ×4 at 0.3829 0.6171 0.1171; neighbours 1 S at 2.27 Å, 3 Co at 2.41 Å
S ×4 at 0.6134 0.3866 0.8866; neighbours 1 Se at 2.27 Å, 3 Co at 2.33 Å
Volume 45.7 Å³ per formula unit, formation energy -0.441 eV/atom
Same arrangement of atoms: RhSbTe, CoAsS, IrAsS, RuSeS